## Crystal structure (computed, ±6 kJ/mol per atom)

AcSm3
Space group I4/mmm (No. 139), 8 atoms in the conventional cell
Cell: a = 5.195 Å, c = 10.316 Å
Ac ×2; neighbours 14 Sm at 3.66–5.16 Å, 4 Ac at 5.20 Å
Sm ×4; neighbours 8 Sm at 3.66 Å, 4 Ac at 3.66 Å
Sm ×2; neighbours 8 Sm at 3.66 Å, 6 Ac at 3.67–5.16 Å
Volume 139.2 Å³ per formula unit, formation energy 14 kJ/mol

## Crystal structures (±0.07 eV per atom)

### Ac3Sn
Space group Pm-3m (No. 221), 4 atoms in the conventional cell
Cell: a = 5.246 Å
Ac ×3 at 0.0000 0.5000 0.5000; neighbours 14 Ac at 3.71–5.25 Å, 4 Sn at 3.71 Å
Sn ×1 at 0.0000 0.0000 0.0000; neighbours 12 Ac at 3.71 Å
Volume 144.4 Å³ per formula unit, formation energy -1.53 eV per formula unit
Same arrangement of atoms: LiPr3

---

### SrAc3
Space group I4/mmm (No. 139), 8 atoms in the conventional cell
Cell: a = 5.675 Å, c = 11.294 Å
Sr ×2 at 0.0000 0.0000 0.0000; neighbours 12 Ac at 4.00 Å
Ac ×2 at 0.0000 0.0000 0.5000; neighbours 8 Ac at 4.00 Å, 4 Sr at 4.01 Å
Ac ×4 at 0.0000 0.5000 0.2500; neighbours 8 Ac at 4.00 Å, 4 Sr at 4.00 Å
Volume 181.9 Å³ per formula unit, formation energy 0.29 eV per formula unit
Same arrangement of atoms: Rb3Ba, TcAg3, Ac3Y, Cd3Ga

---

### Sr3Ac
Space group P6_3/mmc (No. 194), 8 atoms in the conventional cell
Cell: a = 8.316 Å, c = 6.777 Å
Sr ×6 at 0.3393 0.1696 0.7500; neighbours 8 Sr at 4.08–4.23 Å, 4 Ac at 4.13–4.16 Å
Ac ×2 at 0.6667 0.3333 0.2500; neighbours 12 Sr at 4.13–4.16 Å
Volume 203.0 Å³ per formula unit, formation energy 0.40 eV per formula unit
Same arrangement of atoms: BaLa3, Sm3Dy, Ho3Np, CaEu3

---

### SrAc3
Space group P6_3/mmc (No. 194), 8 atoms in the conventional cell
Cell: a = 8.079 Å, c = 6.472 Å
Sr ×2 at 0.6667 0.3333 0.2500; neighbours 12 Ac at 4.01–4.04 Å
Ac ×6 at 0.3289 0.1644 0.7500; neighbours 8 Ac at 3.97–4.09 Å, 4 Sr at 4.01–4.04 Å
Volume 182.9 Å³ per formula unit, formation energy 0.31 eV per formula unit
Same arrangement of atoms: Eu3Lu, Re3Sn, YbSm3, Eu3Sn

---

### AcTb3
Space group I4/mmm (No. 139), 8 atoms in the conventional cell
Cell: a = 5.152 Å, c = 10.203 Å
Ac ×2 at 0.0000 0.0000 0.0000; neighbours 14 Tb at 3.63–5.10 Å, 4 Ac at 5.15 Å
Tb ×4 at 0.0000 0.5000 0.2500; neighbours 8 Tb at 3.63–3.64 Å, 4 Ac at 3.63 Å
Tb ×2 at 0.5000 0.5000 0.0000; neighbours 8 Tb at 3.63 Å, 6 Ac at 3.64–5.10 Å
Volume 135.4 Å³ per formula unit, formation energy 0.22 eV per formula unit
Same arrangement of atoms: Sm3Th

---

### Ac3Tb
Space group P6_3/mmc (No. 194), 8 atoms in the conventional cell
Cell: a = 7.785 Å, c = 6.203 Å
Ac ×6 at 0.3395 0.1697 0.7500; neighbours 4 Tb at 3.81–3.89 Å, 8 Ac at 3.82–3.96 Å
Tb ×2 at 0.6667 0.3333 0.2500; neighbours 12 Ac at 3.81–3.89 Å
Volume 162.8 Å³ per formula unit, formation energy 0.19 eV per formula unit
Same arrangement of atoms: Cu3Ga, Be3Ni, Eu3Lu, SrNd3

---

### AcTe3
Space group I4/mmm (No. 139), 8 atoms in the conventional cell
Cell: a = 4.627 Å, c = 11.530 Å
Ac ×2 at 0.0000 0.0000 0.0000; neighbours 12 Te at 3.27–3.70 Å, 4 Ac at 4.63 Å
Te ×4 at 0.0000 0.5000 0.2500; neighbours 4 Te at 3.27 Å, 4 Ac at 3.70 Å
Te ×2 at 0.0000 0.0000 0.5000; neighbours 4 Ac at 3.27 Å
Volume 123.4 Å³ per formula unit, formation energy -4.04 eV per formula unit
Same arrangement of atoms: PuSb3

---

### AcTh3
Space group P6_3/mmc (No. 194), 8 atoms in the conventional cell
Cell: a = 7.316 Å, c = 6.024 Å
Ac ×2 at 0.6667 0.3333 0.2500; neighbours 12 Th at 3.66–3.71 Å, 6 Ac at 5.19 Å
Th ×6 at 0.3238 0.1619 0.7500; neighbours 10 Th at 3.55–5.09 Å, 4 Ac at 3.66–3.71 Å
Volume 139.6 Å³ per formula unit, formation energy 0.47 eV per formula unit